Relaxed crystal structures (computed, ±0.03 eV/atom)

OsF6
Space group Pnma (No. 62), 28 atoms in the conventional cell
Cell: a = 9.272 Å, b = 8.451 Å, c = 4.896 Å
Os ×4 at 0.6285 0.2500 0.5874
F ×8 at 0.4837 0.5972 0.2557
F ×4 at 0.2459 0.2500 0.6101
F ×8 at 0.2407 0.0972 0.0687
F ×4 at 0.0106 0.2500 0.2140
Volume 95.9 Å³ per formula unit, formation energy -1.590 eV/atom

PF5
Space group P6_3/mmc (No. 194), 12 atoms in the conventional cell
Cell: a = 5.471 Å, c = 6.066 Å
P ×2 at 0.6667 0.3333 0.7500
F ×6 at 0.8277 0.6554 0.7500
F ×4 at 0.3333 0.6667 0.5109
Volume 78.6 Å³ per formula unit, formation energy -2.802 eV/atom
Same arrangement of atoms: AsF5, SbCl5

PtP4F12
Space group I-43m (No. 217), 34 atoms in the conventional cell
Cell: a = 8.144 Å
P ×8 at 0.3424 0.6576 0.3424
Pt ×2 at 0.5000 0.5000 0.5000
F ×24 at 0.1439 0.3467 0.1439
Volume 270.0 Å³ per formula unit, formation energy -2.441 eV/atom